Crystal structures (computed, from a machine-learned potential, ±1.2 kcal/mol per atom)

### Pt3PbC
Space group Pm-3m (No. 221), 5 atoms in the conventional cell
Cell: a = 4.264 Å
Pt ×3; neighbours 2 C at 2.13 Å, 4 Pb at 3.02 Å, 8 Pt at 3.02 Å
Pb ×1; neighbours 12 Pt at 3.02 Å
C ×1; neighbours 6 Pt at 2.13 Å
Volume 77.5 Å³ per formula unit, formation energy 54 kcal/mol
Same arrangement of atoms: Ca3BiN, Er3AlN, MgCo3C, Yb3InC

### Sm3PbC
Space group Pm-3m (No. 221), 5 atoms in the conventional cell
Cell: a = 4.969 Å
Sm ×3; neighbours 2 C at 2.48 Å, 8 Sm at 3.51 Å, 4 Pb at 3.51 Å
Pb ×1; neighbours 12 Sm at 3.51 Å
C ×1; neighbours 6 Sm at 2.48 Å
Volume 122.7 Å³ per formula unit, formation energy -76 kcal/mol
Same arrangement of atoms: Ti3TlC, Sr3SnO, Lu3SnC, Ni3GaC

### Tb3PbC
Space group P4/mmm (No. 123), 5 atoms in the conventional cell
Cell: a = 3.726 Å, c = 8.487 Å
Tb ×1; neighbours 4 C at 2.63 Å, 12 Tb at 3.54–3.73 Å, 2 Pb at 4.24 Å
Tb ×2; neighbours 1 C at 2.36 Å, 4 Pb at 3.24 Å, 10 Tb at 3.54–4.73 Å
Pb ×1; neighbours 10 Tb at 3.24–4.24 Å
C ×1; neighbours 6 Tb at 2.36–2.63 Å
Volume 117.8 Å³ per formula unit, formation energy -52 kcal/mol

* * *

Crystal structure (±5 kJ/mol per atom)

### Ti2PbC
Space group P6_3/mmc (No. 194), 8 atoms in the conventional cell
Cell: a = 3.201 Å, c = 13.719 Å
Ti ×4 at 0.3333 0.6667 0.4209; neighbours 3 C at 2.14 Å, 9 Ti at 2.85–3.20 Å, 3 Pb at 2.99 Å
Pb ×2 at 0.6667 0.3333 0.2500; neighbours 6 Ti at 2.99 Å, 6 Pb at 3.20 Å
C ×2 at 0.0000 0.0000 0.5000; neighbours 6 Ti at 2.14 Å
Volume 60.9 Å³ per formula unit, formation energy -260 kJ/mol
Same arrangement of atoms: Ta2InC, Nb2InC, V2GaC, V2InC